# Crystal structures (computed, ±1.2 kcal/mol per atom)

### Gd3InC
Space group I4mm (No. 107), 10 atoms in the conventional cell
Cell: a = 4.969 Å, c = 9.852 Å
Gd ×4 at 0.5000 0.0000 0.0974; neighbours 2 C at 2.49 Å, 4 In at 3.44–3.56 Å, 8 Gd at 3.44–3.55 Å
Gd ×2 at 0.0000 0.0000 0.8395; neighbours 1 C at 2.26 Å, 8 Gd at 3.44–3.55 Å, 4 In at 3.52 Å
In ×2 at 0.5000 0.5000 0.8557; neighbours 1 C at 2.51 Å, 12 Gd at 3.44–3.56 Å
C ×2 at 0.5000 0.5000 0.1104; neighbours 5 Gd at 2.26–2.49 Å, 1 In at 2.51 Å
Volume 121.6 Å³ per formula unit, formation energy -37 kcal/mol

### KGdC2O6
Space group C2/c (No. 15), 40 atoms in the conventional cell
Cell: a = 8.439 Å, b = 9.615 Å, c = 6.906 Å, β = 110.79 °
K ×4 at 0.5000 0.3738 0.7500; neighbours 10 O at 2.78–3.15 Å
Gd ×4 at 0.5000 0.9026 0.7500; neighbours 8 O at 2.30–2.49 Å
C ×8 at 0.7341 0.8789 0.2625; neighbours 3 O at 1.26–1.30 Å
O ×8 at 0.3289 0.7265 0.7887; neighbours 1 C at 1.26 Å, 1 Gd at 2.30 Å, 2 K at 3.04–3.15 Å
O ×8 at 0.7718 0.0168 0.8853; neighbours 1 C at 1.28 Å, 1 Gd at 2.41 Å, 2 K at 2.78 Å
O ×8 at 0.5881 0.1163 0.6110; neighbours 1 C at 1.30 Å, 2 Gd at 2.34–2.49 Å, 1 K at 2.85 Å
Volume 131.0 Å³ per formula unit, formation energy -548 kcal/mol

### LaGdC4
Space group Cmmm (No. 65), 12 atoms in the conventional cell
Cell: a = 5.397 Å, b = 6.419 Å, c = 5.396 Å
La ×2 at 0.0000 0.0000 0.0000; neighbours 10 C at 2.57–2.77 Å, 8 Gd at 3.82–4.19 Å, 4 La at 4.19 Å
Gd ×2 at 0.0000 0.5000 0.5000; neighbours 10 C at 2.56–2.78 Å, 8 La at 3.82–4.19 Å, 4 Gd at 4.19 Å
C ×4 at 0.0000 0.8989 0.5000; neighbours 1 C at 1.30 Å, 3 Gd at 2.56–2.78 Å, 2 La at 2.77 Å
C ×4 at 0.0000 0.3999 0.0000; neighbours 1 C at 1.29 Å, 3 La at 2.57–2.77 Å, 2 Gd at 2.77 Å
Volume 93.5 Å³ per formula unit, formation energy -37 kcal/mol